Crystal structures (computed, machine-learned potential, ±5 kJ/mol per atom)

### BaAuSi
Space group P-6m2 (No. 187), 3 atoms in the conventional cell
Cell: a = 4.314 Å, c = 4.916 Å
Ba ×1 at 0.3333 0.6667 0.5000; neighbours 6 Si at 3.50 Å, 6 Au at 3.50 Å, 8 Ba at 4.31–4.92 Å
Si ×1 at 0.0000 0.0000 0.0000; neighbours 3 Au at 2.49 Å, 6 Ba at 3.50 Å
Au ×1 at 0.6667 0.3333 0.0000; neighbours 3 Si at 2.49 Å, 6 Ba at 3.50 Å
Volume 79.2 Å³ per formula unit, formation energy -161 kJ/mol
Same arrangement of atoms: BaGaSi, SrBeSi, SrPtP

---

### Ba4Au2Si21
Space group Ama2 (No. 40), 108 atoms in the conventional cell
Cell: a = 10.334 Å, b = 14.665 Å, c = 14.673 Å
Ba ×4 at 0.2500 0.2504 0.7501; neighbours 20 Si at 3.29–3.42 Å
Ba ×4 at 0.7500 0.8735 0.1141; neighbours 20 Si at 3.37–3.98 Å, 3 Au at 3.60–3.66 Å, 1 Ba at 4.99 Å
Ba ×4 at 0.0000 0.5000 0.0122; neighbours 20 Si at 3.39–4.01 Å, 2 Au at 3.57 Å, 2 Ba at 5.17 Å
Ba ×4 at 0.7500 0.6141 0.3736; neighbours 20 Si at 3.39–3.96 Å, 3 Au at 3.59–3.64 Å, 1 Ba at 4.99 Å
Si ×8 at 0.0660 0.4357 0.7505; neighbours 4 Si at 2.33–2.39 Å, 4 Ba at 3.32–4.01 Å
Si ×8 at 0.4348 0.5674 0.2496; neighbours 4 Si at 2.38 Å, 4 Ba at 3.29–3.79 Å
Si ×8 at 0.4340 0.7510 0.0656; neighbours 4 Si at 2.36–2.39 Å, 4 Ba at 3.31–3.93 Å
Si ×8 at 0.0654 0.2526 0.9343; neighbours 4 Si at 2.36–2.39 Å, 4 Ba at 3.31–3.94 Å
Si ×8 at 0.9430 0.3102 0.8088; neighbours 4 Si at 2.39–2.46 Å, 3 Ba at 3.40–3.63 Å
Si ×8 at 0.1326 0.4032 0.5980; neighbours 3 Si at 2.38–2.43 Å, 1 Au at 2.45 Å, 4 Ba at 3.39–3.98 Å
Si ×4 at 0.2500 0.4632 0.8447; neighbours 4 Si at 2.39–2.44 Å, 3 Ba at 3.42–3.61 Å
Si ×8 at 0.5568 0.6918 0.1905; neighbours 3 Si at 2.38–2.46 Å, 1 Au at 2.42 Å, 4 Ba at 3.40–3.89 Å
Si ×8 at 0.3692 0.0998 0.9017; neighbours 3 Si at 2.38–2.46 Å, 1 Au at 2.45 Å, 4 Ba at 3.37–3.96 Å
Si ×4 at 0.2500 0.5384 0.1571; neighbours 3 Si at 2.38–2.47 Å, 1 Au at 2.43 Å, 4 Ba at 3.39–3.88 Å
Si ×4 at 0.2500 0.6569 0.0376; neighbours 4 Si at 2.39–2.47 Å, 3 Ba at 3.41–3.48 Å
Si ×4 at 0.2500 0.3459 0.9625; neighbours 3 Si at 2.38–2.44 Å, 1 Au at 2.43 Å, 4 Ba at 3.42–3.91 Å
Si ×4 at 0.2500 0.6253 0.8749; neighbours 4 Si at 2.41–2.43 Å, 4 Ba at 3.76–3.83 Å
Au ×4 at 0.0000 0.5000 0.4993; neighbours 4 Si at 2.45 Å, 4 Ba at 3.59 Å
Au ×4 at 0.2500 0.3755 0.1255; neighbours 4 Si at 2.42 Å, 4 Ba at 3.57–3.66 Å
Volume 555.9 Å³ per formula unit, formation energy -679 kJ/mol

---

### Ba2AuTl7
Space group Pnma (No. 62), 40 atoms in the conventional cell
Cell: a = 21.522 Å, b = 5.130 Å, c = 10.286 Å
Ba ×4 at 0.9602 0.2500 0.7571; neighbours 14 Tl at 3.56–4.13 Å, 2 Au at 3.79 Å, 3 Ba at 4.48–5.13 Å
Ba ×4 at 0.2901 0.2500 0.9945; neighbours 13 Tl at 3.48–4.15 Å, 3 Au at 3.68–3.72 Å, 3 Ba at 4.48–5.13 Å
Tl ×4 at 0.5977 0.2500 0.4825; neighbours 1 Au at 2.82 Å, 6 Tl at 3.03–3.62 Å, 4 Ba at 3.68–4.15 Å
Tl ×4 at 0.7061 0.7500 0.6513; neighbours 1 Au at 2.88 Å, 4 Tl at 3.05–3.25 Å, 3 Ba at 3.48–3.64 Å
Tl ×4 at 0.5563 0.7500 0.6123; neighbours 5 Tl at 3.02–3.46 Å, 3 Ba at 3.56–3.67 Å
Tl ×4 at 0.8000 0.2500 0.8554; neighbours 2 Au at 2.85 Å, 4 Tl at 3.05–3.62 Å, 4 Ba at 3.57–3.61 Å
Tl ×4 at 0.0916 0.2500 0.4644; neighbours 1 Au at 2.79 Å, 4 Tl at 3.03–3.10 Å, 5 Ba at 3.61–4.13 Å
Tl ×4 at 0.0496 0.7500 0.5943; neighbours 4 Tl at 3.02–3.10 Å, 4 Ba at 3.60–3.62 Å
Tl ×4 at 0.1519 0.2500 0.7326; neighbours 5 Tl at 3.05–3.31 Å, 4 Ba at 3.76–4.13 Å
Au ×4 at 0.1693 0.2500 0.2473; neighbours 5 Tl at 2.79–2.88 Å, 5 Ba at 3.68–3.79 Å
Volume 283.9 Å³ per formula unit, formation energy -393 kJ/mol